## Relaxed crystal structures (computed, ±5 kJ/mol per atom)

Ba3PbBi6Se13
Space group P2_1/m (No. 11), 46 atoms in the conventional cell
Cell: a = 17.240 Å, b = 4.261 Å, c = 18.516 Å, β = 90.83 °
Ba ×2 at 0.7482 0.7500 0.7344
Ba ×2 at 0.7322 0.2500 0.1765
Ba ×2 at 0.4815 0.7500 0.6547
Bi ×2 at 0.9184 0.2500 0.5781
Bi ×2 at 0.3273 0.7500 0.4740
Bi ×2 at 0.1030 0.7500 0.0240
Bi ×2 at 0.5084 0.7500 0.1189
Bi ×2 at 0.8274 0.7500 0.3811
Bi ×2 at 0.3108 0.2500 0.0411
Pb ×2 at 0.9862 0.2500 0.2497
Se ×2 at 0.5724 0.7500 0.4879
Se ×2 at 0.8032 0.7500 0.5572
Se ×2 at 0.7223 0.2500 0.3604
Se ×2 at 0.6251 0.2500 0.6654
Se ×2 at 0.1082 0.7500 0.2771
Se ×2 at 0.8104 0.7500 0.0587
Se ×2 at 0.8621 0.7500 0.2386
Se ×2 at 0.3945 0.7500 0.9641
Se ×2 at 0.0400 0.7500 0.5893
Se ×2 at 0.6046 0.7500 0.2350
Se ×2 at 0.5784 0.7500 0.8237
Se ×2 at 0.7662 0.2500 0.8754
Se ×2 at 0.0198 0.2500 0.0914
Volume 680.0 Å³ per formula unit, formation energy -2010 kJ/mol

---

Na3Ca2Hf2P3S3O24
Space group P1 (No. 1), 111 atoms in the conventional cell
Cell: a = 8.873 Å, b = 8.901 Å, c = 22.929 Å, α = 89.60 °, β = 89.75 °, γ = 60.53 °
Na: neighbours 5 to 8 O at 2.27–3.04 Å
Ca: neighbours 6 O at 2.18–2.49 Å
Hf: neighbours 6 O at 1.98–2.16 Å
P: neighbours 4 O at 1.48–1.56 Å
S: neighbours 4 O at 1.44–1.51 Å
O: neighbours 0 to 1 P at 1.48–1.56 Å, 0 to 2 Na at 2.27–3.04 Å, 0 to 1 Ca at 2.18–2.49 Å, 0 to 1 Hf at 1.98–2.16 Å, 0 to 1 S at 1.44–1.51 Å
Volume 525.5 Å³ per formula unit, formation energy -9472 kJ/mol

---

LiBi12O20
Space group R3 (No. 146), 99 atoms in the conventional cell
Cell: a = 14.228 Å, c = 8.724 Å
Li ×3 at 0.3333 0.6667 0.6847
Bi ×9 at 0.9269 0.5545 0.2423
Bi ×9 at 0.4901 0.8167 0.0005
Bi ×9 at 0.2270 0.9433 0.0887
Bi ×9 at 0.3460 0.8273 0.3556
O ×9 at 0.4632 0.9213 0.5316
O ×9 at 0.4856 0.8555 0.2424
O ×9 at 0.9511 0.8462 0.0937
O ×9 at 0.0390 0.6956 0.0671
O ×3 at 0.3333 0.6667 0.4496
O ×9 at 0.3767 0.9994 0.2585
O ×9 at 0.2860 0.8320 0.0617
O ×3 at 0.3333 0.6667 0.0393
Volume 509.8 Å³ per formula unit, formation energy -3518 kJ/mol

---

Mg6CeW
Space group Amm2 (No. 38), 16 atoms in the conventional cell
Cell: a = 5.116 Å, b = 5.838 Å, c = 11.721 Å
Ce ×2 at 0.0000 0.0000 0.1782
Mg ×4 at 0.0000 0.2502 0.4264
Mg ×4 at 0.5000 0.7393 0.0808
Mg ×2 at 0.5000 0.0000 0.3384
Mg ×2 at 0.5000 0.5000 0.3022
W ×2 at 0.0000 0.5000 0.1653
Volume 175.0 Å³ per formula unit, formation energy 238 kJ/mol

---

ErSe
Space group Fm-3m (No. 225), 8 atoms in the conventional cell
Cell: a = 5.651 Å
Er ×4 at 0.5000 0.0000 0.0000
Se ×4 at 0.0000 0.0000 0.0000
Volume 45.1 Å³ per formula unit, formation energy -386 kJ/mol

---

PmNdZn2
Space group Fm-3m (No. 225), 16 atoms in the conventional cell
Cell: a = 7.251 Å
Pm ×4 at 0.0000 0.0000 0.5000
Nd ×4 at 0.0000 0.0000 0.0000
Zn ×8 at 0.2500 0.2500 0.7500
Volume 95.3 Å³ per formula unit, formation energy -135 kJ/mol